Nb3O7F polymorphs (calculated, machine-learned potential, ±1.7 kcal/mol)

a) Pnma, 153.3 Å³ per formula unit, energy above the lowest 12.8 kcal/mol; a = 15.528 Å, b = 10.365 Å, c = 3.810 Å
   Nb: 5 to 6 O at 1.77–2.29 Å, 0 to 1 F at 2.16 Å
   O: 2 to 3 Nb at 1.77–2.29 Å
   F: 2 Nb at 2.16 Å
b) C2, 157.8 Å³ per formula unit, energy above the lowest 15.2 kcal/mol; a = 20.227 Å, b = 3.882 Å, c = 4.019 Å, β = 90.3 °
   Nb: 4 to 6 O at 1.76–2.26 Å, 0 to 2 F at 2.02 Å
   O: 2 to 3 Nb at 1.76–2.26 Å
   F: 2 Nb at 2.02 Å
c) Cm, 133.6 Å³ per formula unit, energy above the lowest 0.0 kcal/mol; a = 10.600 Å, b = 6.381 Å, c = 3.949 Å, β = 90.1 °
   Nb: 6 O at 1.76–2.19 Å, 0 to 1 F at 2.11 Å
   O: 2 to 3 Nb at 1.76–2.19 Å
   F: 2 Nb at 2.11 Å

Bond lengths by coordination number

| bond | neighbours | average length, median (Å) | average length, middle 80% (Å) | crystals | example |
| --- | --- | --- | --- | --- | --- |
| Nb(III)–F | 6 | 2.09 | 2.08–2.10 | 23 | RbK2NbF6 |

Lowest-energy products of mixtures of solids, 0 K

NbF5 + RuF3: no products of lower energy found
US3 + MgS: no products of lower energy found

NbO2F polymorphs (±3 kJ/mol)

A) P2_12_12_1, 50.4 Å³ per formula unit, relative energy 2.4 kJ/mol; a = 4.690 Å, b = 4.908 Å, c = 8.756 Å
   Nb: 4 O at 1.82–2.00 Å, 2 F at 2.10–2.14 Å
   O: 2 Nb at 1.82–2.00 Å
   F: 2 Nb at 2.10–2.14 Å
B) P1, 57.7 Å³ per formula unit, relative energy 18.7 kJ/mol; a = 5.441 Å, b = 5.489 Å, c = 13.250 Å, α = 90.0 °, β = 92.1 °, γ = 118.9 °
   Nb: 4 O at 1.76–2.19 Å, 2 F at 1.98–2.18 Å
   O: 2 Nb at 1.76–2.19 Å
   F: 2 Nb at 1.98–2.18 Å
C) Amm2, 61.4 Å³ per formula unit, relative energy 32.7 kJ/mol; a = 4.044 Å, b = 5.473 Å, c = 5.550 Å
   Nb: 4 O at 1.79–2.13 Å, 2 F at 2.04 Å
   O: 2 Nb at 1.79–2.13 Å
   F: 2 Nb at 2.04 Å
D) Cc, 57.8 Å³ per formula unit, relative energy 31.6 kJ/mol; a = 9.522 Å, b = 5.292 Å, c = 5.513 Å, β = 123.7 °
   Nb: 4 O at 1.78–2.13 Å, 2 F at 2.04 Å
   O: 2 Nb at 1.78–2.13 Å
   F: 2 Nb at 2.04 Å
E) Cc, 57.8 Å³ per formula unit, relative energy 0.0 kJ/mol; a = 9.324 Å, b = 5.455 Å, c = 5.530 Å, β = 124.7 °
   Nb: 4 O at 1.78–2.12 Å, 2 F at 2.09 Å
   O: 2 Nb at 1.78–2.12 Å
   F: 2 Nb at 2.09 Å
F) P1, 60.9 Å³ per formula unit, relative energy 18.7 kJ/mol; a = 4.003 Å, b = 5.503 Å, c = 5.532 Å, α = 92.0 °, β = 90.0 °, γ = 90.5 °
   Nb: 3 to 5 O at 1.77–2.24 Å, 1 to 3 F at 2.00–2.15 Å
   O: 2 Nb at 1.77–2.24 Å
   F: 2 Nb at 2.00–2.15 Å

Li2NbOF5 polymorphs (±7 meV/atom)

a) P3_1, 94.9 Å³ per formula unit, energy above the lowest 1 meV/atom; a = 4.911 Å, c = 13.626 Å
   Li: 5 F at 1.91–2.08 Å, 1 O at 2.07–2.11 Å
   Nb: 1 O at 1.72 Å, 5 F at 1.95–2.12 Å
   O: 1 Nb at 1.72 Å, 2 Li at 2.07–2.11 Å
   F: 1 Nb at 1.95–2.12 Å, 2 Li at 1.91–2.08 Å

b) Cm, 94.9 Å³ per formula unit, energy above the lowest 0 meV/atom; a = 4.914 Å, b = 8.510 Å, c = 4.538 Å, β = 90.4 °
   Li: 5 F at 1.91–2.13 Å, 1 O at 2.08 Å
   Nb: 1 O at 1.73 Å, 5 F at 1.95–2.11 Å
   O: 1 Nb at 1.73 Å, 2 Li at 2.08 Å
   F: 2 Li at 1.91–2.13 Å, 1 Nb at 1.95–2.11 Å

Lowest-energy products of mixtures of solids, 0 K

4 NbF5 + 5 Ce -> 2 Nb + 5 CeF3 + Nb2F5   -32.70 ± 0.6 eV
K2Se + ZrSe2: no products of lower energy found
2 CsF + 3 AgF -> Ag2F + Cs2AgF4   -0.10 ± 0.07 eV
La2Te3 + Pr -> 2 LaTe + PrTe   -1.36 ± 0.2 eV
EuCl2 + MoCl4 -> EuCl3 + MoCl3   -0.57 ± 0.06 eV
LuBr3 + YbBr3: no products of lower energy found

NbF5 + TlF3: no products of lower energy found
LuN + HoN: no products of lower energy found

NbF5 + 5 Na -> Nb + 5 NaF   -1052 ± 20 kJ/mol
PtO2 + Hf -> Pt + HfO2   -957 ± 8 kJ/mol
In2Se3 + Pm2Se3: no products of lower energy found